Relaxed crystal structures (computed, ±0.03 eV/atom)

Mg2SiO4
Space group P-3m1 (No. 164), 14 atoms in the conventional cell
Cell: a = 5.914 Å, c = 4.759 Å
Mg ×3 at 0.5000 0.0000 0.5000
Mg ×1 at 0.0000 0.0000 0.0000
Si ×2 at 0.3333 0.6667 0.9275
O ×2 at 0.3333 0.6667 0.2656
O ×6 at 0.8116 0.1884 0.2231
Volume 72.1 Å³ per formula unit, formation energy -3.171 eV/atom
Same arrangement of atoms: Fe2SiS4

FeTiO3
Space group Cc (No. 9), 20 atoms in the conventional cell
Cell: a = 8.879 Å, b = 5.055 Å, c = 5.393 Å, β = 121.73 °
Ti ×4 at 0.0342 0.2479 0.8723
Fe ×4 at 0.7555 0.2507 0.0068
O ×4 at 0.1300 0.0480 0.6918
O ×4 at 0.8064 0.1157 0.6766
O ×4 at 0.0008 0.5684 0.6835
Volume 51.5 Å³ per formula unit, formation energy -2.553 eV/atom